## Crystal structures (computed, ±0.05 eV/atom)

Cs3CaFeP4O14
Space group P2_12_12_1 (No. 19), 92 atoms in the conventional cell
Cell: a = 9.243 Å, b = 11.234 Å, c = 14.948 Å
Cs ×4 at 0.3712 0.8653 0.8692
Cs ×4 at 0.2760 0.2111 0.8029
Cs ×4 at 0.8234 0.9792 0.9127
Ca ×4 at 0.5416 0.8607 0.1169
Fe ×4 at 0.6506 0.3723 0.9301
P ×4 at 0.4823 0.1389 0.0196
P ×4 at 0.4164 0.1235 0.2078
P ×4 at 0.4151 0.5314 0.8323
P ×4 at 0.6494 0.6470 0.9379
O ×4 at 0.5821 0.2201 0.9674
O ×4 at 0.4667 0.9984 0.2233
O ×4 at 0.4104 0.5153 0.7332
O ×4 at 0.2854 0.5872 0.8762
O ×4 at 0.5038 0.1784 0.1228
O ×4 at 0.4474 0.2073 0.2830
O ×4 at 0.5495 0.6242 0.8506
O ×4 at 0.5229 0.0108 0.0108
O ×4 at 0.4619 0.4159 0.8809
O ×4 at 0.7556 0.3725 0.8205
O ×4 at 0.3253 0.1660 0.9977
O ×4 at 0.7931 0.6847 0.9008
O ×4 at 0.5768 0.7390 0.9951
O ×4 at 0.6546 0.5268 0.9876
Volume 388.0 Å³ per formula unit, formation energy -2.646 eV/atom

---

SbO2
Space group P-1 (No. 2), 24 atoms in the conventional cell
Cell: a = 5.725 Å, b = 7.223 Å, c = 8.638 Å, α = 98.11 °, β = 105.28 °, γ = 90.02 °
Sb ×2 at 0.8884 0.5705 0.6318
Sb ×2 at 0.4571 0.2684 0.7112
Sb ×2 at 0.9997 0.0836 0.8197
Sb ×2 at 0.5891 0.2658 0.1754
O ×2 at 0.0323 0.7958 0.7950
O ×2 at 0.5438 0.2335 0.9420
O ×2 at 0.8821 0.3421 0.4835
O ×2 at 0.3859 0.3124 0.4875
O ×2 at 0.3130 0.9158 0.3300
O ×2 at 0.7098 0.4842 0.7743
O ×2 at 0.7644 0.5198 0.2258
O ×2 at 0.1941 0.0863 0.6686
Volume 42.6 Å³ per formula unit, formation energy -1.425 eV/atom

---

Ba
Space group Fm-3m (No. 225), 4 atoms in the conventional cell
Cell: a = 6.307 Å
Ba ×4 at 0.0000 0.0000 0.0000
Volume 62.7 Å³ per formula unit, formation energy 0.022 eV/atom

---

Fe4O5F3
Space group Pc (No. 7), 24 atoms in the conventional cell
Cell: a = 4.561 Å, b = 6.005 Å, c = 9.117 Å, β = 92.29 °
Fe ×2 at 0.0021 0.7500 0.0021
Fe ×2 at 0.9845 0.2501 0.9906
Fe ×2 at 0.4790 0.9989 0.7723
Fe ×2 at 0.5437 0.4879 0.7388
O ×2 at 0.8243 0.4937 0.5903
O ×2 at 0.7037 0.7449 0.8518
O ×2 at 0.6917 0.2446 0.8471
O ×2 at 0.2904 0.2452 0.6478
O ×2 at 0.1787 0.9906 0.9110
F ×2 at 0.7874 0.9877 0.6052
F ×2 at 0.3046 0.7450 0.6491
F ×2 at 0.2100 0.5066 0.3939
Volume 124.7 Å³ per formula unit, formation energy -1.856 eV/atom

---

Gd8Sb3O8
Space group C2/m (No. 12), 38 atoms in the conventional cell
Cell: a = 13.384 Å, b = 3.775 Å, c = 15.070 Å, β = 107.18 °
Gd ×4 at 0.2819 0.0000 0.4109
Gd ×4 at 0.0429 0.5000 0.3311
Gd ×4 at 0.8557 0.5000 0.0718
Gd ×4 at 0.1224 0.0000 0.1526
Sb ×4 at 0.3273 0.5000 0.2347
Sb ×2 at 0.5000 0.5000 0.5000
O ×4 at 0.1168 0.0000 0.2985
O ×4 at 0.0287 0.5000 0.1343
O ×4 at 0.8346 0.0000 0.9863
O ×4 at 0.2028 0.5000 0.4340
Volume 363.7 Å³ per formula unit, formation energy -3.056 eV/atom

---

Y2Ru2O7
Space group Fd-3m (No. 227), 88 atoms in the conventional cell, origin choice 2
Cell: a = 10.099 Å
Y ×16 at 0.2500 0.5000 0.2500
Ru ×16 at 0.2500 0.5000 0.7500
O ×8 at 0.3750 0.8750 0.8750
O ×48 at 0.3750 0.3750 0.6640
Volume 128.8 Å³ per formula unit, formation energy -2.420 eV/atom

---

VCo2Zn
Space group I4/mmm (No. 139), 8 atoms in the conventional cell
Cell: a = 3.907 Å, c = 6.121 Å
V ×2 at 0.5000 0.5000 0.5000
Zn ×2 at 0.5000 0.5000 0.0000
Co ×4 at 0.5000 0.0000 0.7500
Volume 46.7 Å³ per formula unit, formation energy -0.167 eV/atom

---

Li2Fe3O6
Space group Cmce (No. 64), 44 atoms in the conventional cell
Cell: a = 8.691 Å, b = 5.191 Å, c = 10.121 Å
Li ×8 at 0.5000 0.3219 0.7244
Fe ×8 at 0.1663 0.5000 0.0000
Fe ×4 at 0.5000 0.5000 0.0000
O ×16 at 0.6528 0.1579 0.5983
O ×8 at 0.0000 0.6457 0.8876
Volume 114.2 Å³ per formula unit, formation energy -1.715 eV/atom